Crystal structures (calculated, ±0.05 eV/atom)

### FeCuAl2
Space group Imm2 (No. 44), 8 atoms in the conventional cell
Cell: a = 2.697 Å, b = 8.001 Å, c = 4.849 Å
Al ×4 at 0.5000 0.7490 0.6621; neighbours 3 Cu at 2.54–2.56 Å, 3 Fe at 2.55 Å, 6 Al at 2.70–2.77 Å
Fe ×2 at 0.0000 0.5000 0.8392; neighbours 6 Al at 2.55 Å, 2 Fe at 2.70 Å, 4 Cu at 2.76–2.79 Å
Cu ×2 at 0.5000 0.5000 0.3363; neighbours 6 Al at 2.54–2.56 Å, 2 Cu at 2.70 Å, 4 Fe at 2.76–2.79 Å
Volume 52.3 Å³ per formula unit, formation energy -0.153 eV/atom

### CuAl4Fe2H16P4O26
Space group P-1 (No. 2), 53 atoms in the conventional cell
Cell: a = 7.496 Å, b = 7.589 Å, c = 9.726 Å, α = 92.32 °, β = 110.02 °, γ = 114.34 °
Al ×2 at 0.0447 0.2622 0.2536; neighbours 5 O at 1.80–1.98 Å
Al ×2 at 0.5561 0.7608 0.7223; neighbours 6 O at 1.80–2.01 Å
Fe ×2 at 0.2610 0.2563 0.7474; neighbours 6 O at 1.96–2.13 Å
Cu ×1 at 0.0000 0.0000 0.0000; neighbours 4 O at 1.92–2.00 Å
P ×2 at 0.6683 0.3447 0.0525; neighbours 4 O at 1.52–1.54 Å
P ×2 at 0.1464 0.8269 0.5671; neighbours 3 O at 1.57 Å
H ×2 at 0.2480 0.6245 0.4162; neighbours 1 O at 0.99 Å
H ×2 at 0.2628 0.1441 0.4596; neighbours 1 O at 0.98 Å
H ×2 at 0.7319 0.9680 0.0841; neighbours 1 O at 0.97 Å
H ×2 at 0.3555 0.4360 0.5597; neighbours 1 O at 0.97 Å
H ×2 at 0.6364 0.4316 0.6762; neighbours 1 O at 0.98 Å
H ×2 at 0.2003 0.8718 0.2750; neighbours 1 O at 0.98 Å
H ×2 at 0.7732 0.6569 0.9398; neighbours 1 O at 0.98 Å
H ×2 at 0.6586 0.1344 0.8133; neighbours 1 O at 0.99 Å
O ×2 at 0.8037 0.7451 0.8709; neighbours 1 H at 0.98 Å, 1 Cu at 1.92 Å, 2 Al at 1.94–1.98 Å
O ×2 at 0.3268 0.7659 0.5761; neighbours 1 P at 1.58 Å, 1 Al at 1.83 Å
O ×2 at 0.0134 0.7718 0.3935; neighbours 1 P at 1.57 Å, 1 Fe at 1.96 Å
O ×2 at 0.5508 0.2735 0.8821; neighbours 1 P at 1.53 Å, 1 Fe at 2.06 Å
O ×2 at 0.4248 0.4797 0.6675; neighbours 1 H at 0.97 Å, 1 Al at 1.90 Å, 1 Fe at 2.01 Å
O ×2 at 0.7309 0.5655 0.0944; neighbours 1 P at 1.54 Å, 1 Fe at 1.97 Å
O ×2 at 0.4790 0.7823 0.8760; neighbours 1 P at 1.53 Å, 1 Al at 1.80 Å
O ×2 at 0.2702 0.2208 0.3808; neighbours 1 H at 0.98 Å, 2 Al at 1.86 Å
O ×2 at 0.8691 0.9795 0.1503; neighbours 1 H at 0.97 Å, 1 Al at 1.98 Å, 1 Cu at 2.00 Å, 1 Fe at 2.13 Å
O ×2 at 0.7227 0.0567 0.7841; neighbours 2 H at 0.98 Å, 1 Al at 2.01 Å
O ×2 at 0.2602 0.0586 0.6094; neighbours 1 P at 1.57 Å, 1 Fe at 1.97 Å
O ×2 at 0.8645 0.3110 0.1008; neighbours 1 P at 1.52 Å, 1 Al at 1.80 Å
O ×2 at 0.2236 0.5406 0.3243; neighbours 2 H at 0.98 Å, 1 Al at 1.91 Å
Volume 462.9 Å³ per formula unit, formation energy -1.890 eV/atom

### Cu3AlFe4O12
Space group P1 (No. 1), 20 atoms in the conventional cell
Cell: a = 6.196 Å, b = 6.240 Å, c = 6.423 Å, α = 109.77 °, β = 107.09 °, γ = 109.03 °
Al ×1 at 0.8569 0.8700 0.8182; neighbours 5 O at 1.80–1.99 Å
Fe ×1 at 0.0296 0.5069 0.0220; neighbours 6 O at 1.84–2.15 Å
Fe ×1 at 0.4493 0.4509 0.4494; neighbours 6 O at 1.86–2.22 Å
Fe ×1 at 0.0024 0.0057 0.4805; neighbours 6 O at 1.86–2.15 Å
Fe ×1 at 0.5099 0.0142 0.0229; neighbours 6 O at 1.89–2.13 Å
Cu ×1 at 0.5184 0.9969 0.5100; neighbours 4 O at 1.86–2.14 Å
Cu ×1 at 0.9956 0.5215 0.5306; neighbours 4 O at 1.81–1.90 Å
Cu ×1 at 0.5145 0.5150 0.9936; neighbours 4 O at 1.84–1.86 Å
O ×1 at 0.1589 0.3468 0.8291; neighbours 2 Fe at 1.86–2.15 Å, 1 Cu at 1.86 Å
O ×1 at 0.8688 0.6914 0.1606; neighbours 1 Cu at 1.85 Å, 2 Fe at 1.92–1.99 Å
O ×1 at 0.5487 0.7144 0.8353; neighbours 1 Cu at 1.85 Å, 1 Al at 1.89 Å, 2 Fe at 1.99–2.22 Å
O ×1 at 0.1448 0.8840 0.7351; neighbours 1 Cu at 1.90 Å, 1 Al at 1.99 Å, 2 Fe at 2.11–2.13 Å
O ×1 at 0.3174 0.8128 0.1445; neighbours 2 Fe at 1.84–1.96 Å, 1 Cu at 1.98 Å
O ×1 at 0.3265 0.1729 0.5073; neighbours 2 Fe at 1.86 Å, 1 Cu at 1.86 Å
O ×1 at 0.1789 0.5255 0.3530; neighbours 1 Cu at 1.83 Å, 2 Fe at 1.87–2.00 Å
O ×1 at 0.7689 0.1547 0.8936; neighbours 2 Fe at 1.95–2.10 Å, 1 Al at 1.97 Å, 1 Cu at 2.14 Å
O ×1 at 0.4857 0.3211 0.1551; neighbours 1 Cu at 1.84 Å, 2 Fe at 1.89 Å
O ×1 at 0.8173 0.1629 0.3486; neighbours 1 Cu at 1.86 Å, 2 Fe at 1.93–2.01 Å
O ×1 at 0.6924 0.8020 0.5036; neighbours 1 Al at 1.80 Å, 1 Cu at 1.87 Å, 2 Fe at 2.01–2.05 Å
O ×1 at 0.8150 0.5304 0.7069; neighbours 1 Cu at 1.81 Å, 1 Al at 1.89 Å, 2 Fe at 2.15 Å
Volume 196.8 Å³ per formula unit, formation energy -1.349 eV/atom

* * *

Crystal structures (±1.2 kcal/mol per atom)

Cu2AlH12SbO12
Space group P1 (No. 1), 84 atoms in the conventional cell
Cell: a = 9.040 Å, b = 9.132 Å, c = 9.610 Å, α = 89.97 °, β = 89.95 °, γ = 61.04 °
Al: neighbours 6 O at 1.87–1.98 Å
Cu: neighbours 6 O at 1.91–2.31 Å
Sb: neighbours 0 to 1 H at 1.71 Å, 5 to 6 O at 1.90–2.02 Å
H: neighbours 0 to 1 O at 0.96–1.04 Å, 0 to 1 Sb at 1.71 Å
O: neighbours 0 to 1 H at 0.96–1.04 Å, 0 to 1 Al at 1.87–1.98 Å, 0 to 2 Cu at 1.91–2.31 Å, 0 to 1 Sb at 1.90–2.02 Å
Volume 231.4 Å³ per formula unit, formation energy -821 kcal/mol

Cu16Al7Zr6H3
Space group Cm (No. 8), 64 atoms in the conventional cell
Cell: a = 14.584 Å, b = 8.389 Å, c = 8.463 Å, β = 124.93 °
Zr ×4 at 0.5002 0.3008 0.8008; neighbours 2 H at 2.02–2.05 Å, 8 Cu at 2.88–2.98 Å, 5 Al at 3.01–3.55 Å, 4 Zr at 3.34–3.52 Å
Zr ×2 at 0.7109 0.5000 0.2223; neighbours 2 H at 2.02–2.06 Å, 8 Cu at 2.88–3.04 Å, 5 Al at 2.99–3.49 Å, 4 Zr at 3.44–3.52 Å
Zr ×4 at 0.5056 0.7036 0.2200; neighbours 1 H at 2.02 Å, 8 Cu at 2.88–2.96 Å, 5 Al at 2.99–3.50 Å, 3 Zr at 3.42–3.50 Å
Zr ×2 at 0.7907 0.0000 0.7926; neighbours 1 H at 1.97 Å, 8 Cu at 2.85–3.00 Å, 5 Al at 2.99–3.44 Å, 2 Zr at 3.45 Å
Al ×4 at 0.7546 0.7523 0.0096; neighbours 8 Cu at 2.40–2.64 Å, 4 Zr at 3.01–3.09 Å
Al ×2 at 0.5024 0.5000 0.5066; neighbours 8 Cu at 2.44–2.61 Å, 4 Zr at 2.99–3.01 Å
Al ×4 at 0.7529 0.2498 0.5086; neighbours 8 Cu at 2.43–2.64 Å, 4 Zr at 2.99–3.02 Å
Al ×2 at 0.5028 0.0000 0.0083; neighbours 8 Cu at 2.43–2.63 Å, 4 Zr at 3.05 Å
Al ×2 at 0.5030 0.0000 0.5086; neighbours 8 Cu at 2.46–2.48 Å, 6 Zr at 3.44–3.55 Å
Cu ×2 at 0.6804 0.5000 0.8352; neighbours 1 H at 1.76 Å, 3 Al at 2.45–2.49 Å, 6 Cu at 2.52–2.62 Å, 3 Zr at 2.98–3.04 Å
Cu ×2 at 0.6801 0.5000 0.5377; neighbours 3 Al at 2.43–2.45 Å, 6 Cu at 2.52–2.62 Å, 3 Zr at 2.95–2.96 Å
Cu ×4 at 0.8342 0.3389 0.8401; neighbours 3 Al at 2.43–2.45 Å, 6 Cu at 2.60–2.70 Å, 3 Zr at 2.88–2.94 Å
Cu ×2 at 0.8327 0.0000 0.1773; neighbours 3 Al at 2.40–2.45 Å, 6 Cu at 2.58–2.69 Å, 3 Zr at 2.89–2.95 Å
Cu ×2 at 0.8249 0.0000 0.4747; neighbours 3 Al at 2.43 Å, 6 Cu at 2.58–2.62 Å, 3 Zr at 2.98–3.00 Å
Cu ×4 at 0.6722 0.1605 0.1762; neighbours 3 Al at 2.43–2.46 Å, 6 Cu at 2.59–2.69 Å, 3 Zr at 2.89–2.94 Å
Cu ×2 at 0.8851 0.5000 0.6309; neighbours 4 Al at 2.46–2.63 Å, 6 Cu at 2.62–2.85 Å, 3 Zr at 2.89–2.91 Å
Cu ×2 at 0.8833 0.5000 0.1509; neighbours 4 Al at 2.48–2.63 Å, 6 Cu at 2.62–2.84 Å, 3 Zr at 2.90 Å
Cu ×4 at 0.6212 0.7602 0.6294; neighbours 4 Al at 2.46–2.64 Å, 6 Cu at 2.61–2.87 Å, 3 Zr at 2.85–2.90 Å
Cu ×2 at 0.6207 0.0000 0.3864; neighbours 4 Al at 2.46–2.63 Å, 6 Cu at 2.62–2.87 Å, 3 Zr at 2.86 Å
Cu ×2 at 0.6206 0.0000 0.8662; neighbours 4 Al at 2.48–2.63 Å, 6 Cu at 2.65–2.84 Å, 3 Zr at 2.88–2.94 Å
Cu ×4 at 0.8838 0.7385 0.3894; neighbours 4 Al at 2.46–2.64 Å, 6 Cu at 2.60–2.85 Å, 3 Zr at 2.88–2.92 Å
H ×2 at 0.9412 0.0000 0.8468; neighbours 3 Zr at 1.97–2.02 Å
H ×2 at 0.5979 0.5000 0.9268; neighbours 1 Cu at 1.76 Å, 3 Zr at 2.05 Å
H ×2 at 0.5546 0.5000 0.1604; neighbours 3 Zr at 2.02 Å
Volume 424.4 Å³ per formula unit, formation energy -270 kcal/mol

Hf2CuAl3
Space group R-3m (No. 166), 18 atoms in the conventional cell
Cell: a = 5.246 Å, c = 12.384 Å
Hf ×6 at 0.3333 0.6667 0.7916; neighbours 9 Al at 2.99–3.05 Å, 3 Cu at 3.07 Å, 4 Hf at 3.09–3.20 Å
Al ×9 at 0.0000 0.5000 0.0000; neighbours 2 Cu at 2.56 Å, 4 Al at 2.62 Å, 6 Hf at 2.99–3.05 Å
Cu ×3 at 0.3333 0.6667 0.1667; neighbours 6 Al at 2.56 Å, 6 Hf at 3.07 Å
Volume 98.4 Å³ per formula unit, formation energy -66 kcal/mol
Same arrangement of atoms: Er2Al3Ga, Mg2Ni3Si, U2Al3Ga, Eu2AgAl3

HfCuAl
Space group Amm2 (No. 38), 24 atoms in the conventional cell
Cell: a = 8.280 Å, b = 5.201 Å, c = 8.820 Å
Hf ×4 at 0.6950 0.5000 0.1668; neighbours 5 Cu at 2.90–3.06 Å, 7 Al at 2.99–3.06 Å, 4 Hf at 3.10–3.23 Å
Hf ×4 at 0.8183 0.5000 0.8349; neighbours 5 Al at 2.95–3.04 Å, 7 Cu at 2.97–3.03 Å, 4 Hf at 3.01–3.16 Å
Al ×4 at 0.7615 0.5000 0.5048; neighbours 4 Cu at 2.50–2.58 Å, 2 Al at 2.68 Å, 6 Hf at 2.95–3.04 Å
Al ×4 at 0.5000 0.7427 0.9086; neighbours 2 Cu at 2.50–2.62 Å, 4 Al at 2.53–2.68 Å, 6 Hf at 2.99–3.06 Å
Cu ×2 at 0.5000 0.5000 0.6645; neighbours 6 Al at 2.50–2.62 Å, 6 Hf at 3.03–3.06 Å
Cu ×4 at 0.0000 0.2602 0.0880; neighbours 4 Cu at 2.47–2.71 Å, 2 Al at 2.50 Å, 6 Hf at 2.90–2.97 Å
Cu ×2 at 0.0000 0.5000 0.3300; neighbours 4 Cu at 2.47–2.65 Å, 2 Al at 2.50 Å, 6 Hf at 2.91–3.00 Å
Volume 47.5 Å³ per formula unit, formation energy -24 kcal/mol

CuAlInO4
Space group Cm (No. 8), 14 atoms in the conventional cell
Cell: a = 5.560 Å, b = 3.406 Å, c = 8.257 Å, β = 101.13 °
Al ×2 at 0.5815 0.0000 0.7575; neighbours 5 O at 1.82–1.92 Å
In ×2 at 0.8047 0.0000 0.3963; neighbours 6 O at 2.13–2.22 Å
Cu ×2 at 0.0231 0.0000 0.0340; neighbours 5 O at 1.88–2.19 Å
O ×2 at 0.5083 0.0000 0.5316; neighbours 1 Al at 1.83 Å, 3 In at 2.16–2.22 Å
O ×2 at 0.1075 0.0000 0.2733; neighbours 1 Cu at 1.94 Å, 3 In at 2.13–2.17 Å
O ×2 at 0.6314 0.0000 0.9824; neighbours 1 Al at 1.82 Å, 3 Cu at 1.88–2.14 Å
O ×2 at 0.9233 0.0000 0.7639; neighbours 3 Al at 1.89–1.92 Å, 1 Cu at 2.19 Å
Volume 76.7 Å³ per formula unit, formation energy -333 kcal/mol

Cu2AlInSe4
Space group I-4 (No. 82), 16 atoms in the conventional cell
Cell: a = 5.677 Å, c = 11.271 Å
Al ×2 at 0.5000 0.5000 0.5000; neighbours 4 Se at 2.39 Å
In ×2 at 0.5000 0.0000 0.7500; neighbours 4 Se at 2.57 Å
Cu ×2 at 0.0000 0.0000 0.5000; neighbours 4 Se at 2.44 Å
Cu ×2 at 0.5000 0.0000 0.2500; neighbours 4 Se at 2.42 Å
Se ×8 at 0.2415 0.7348 0.6185; neighbours 1 Al at 2.39 Å, 2 Cu at 2.42–2.44 Å, 1 In at 2.57 Å
Volume 181.6 Å³ per formula unit, formation energy -132 kcal/mol
Same arrangement of atoms: Cu2NiSnSe4, Cu2InGaSe4, Ag2InGaS4, FeCu2InTe4

LaCu2Al10
Space group Fmmm (No. 69), 52 atoms in the conventional cell
Cell: a = 5.181 Å, b = 12.397 Å, c = 13.681 Å
La ×4 at 0.5000 0.5000 0.5000; neighbours 16 Al at 3.27–3.36 Å, 4 Cu at 3.66 Å
Al ×16 at 0.0000 0.8276 0.6807; neighbours 2 Cu at 2.67 Å, 7 Al at 2.70–2.95 Å, 1 La at 3.27 Å
Al ×16 at 0.5000 0.6095 0.8796; neighbours 2 Cu at 2.58 Å, 7 Al at 2.72–2.83 Å, 2 La at 3.36 Å
Al ×8 at 0.7500 0.7500 0.0000; neighbours 10 Al at 2.59–2.95 Å, 2 La at 3.36 Å
Cu ×8 at 0.2500 0.0000 0.7500; neighbours 8 Al at 2.58–2.67 Å, 2 Cu at 2.59 Å, 2 La at 3.66 Å
Volume 219.7 Å³ per formula unit, formation energy -63 kcal/mol

LaCuAl3
Space group I4mm (No. 107), 10 atoms in the conventional cell
Cell: a = 4.274 Å, c = 10.642 Å
La ×2 at 0.0000 0.0000 0.0025; neighbours 12 Al at 3.19–3.42 Å, 5 Cu at 3.34–3.91 Å, 4 La at 4.27 Å
Al ×2 at 0.5000 0.5000 0.0973; neighbours 1 Cu at 2.42 Å, 4 Al at 2.71 Å, 4 La at 3.19 Å
Al ×4 at 0.0000 0.5000 0.2532; neighbours 2 Cu at 2.47 Å, 6 Al at 2.71–3.02 Å, 4 La at 3.41 Å
Cu ×2 at 0.0000 0.0000 0.3698; neighbours 5 Al at 2.42–2.47 Å, 5 La at 3.34–3.91 Å
Volume 97.2 Å³ per formula unit, formation energy -59 kcal/mol
Same arrangement of atoms: SmNiGa3, PrCuAl3, NdAgGa3, SmAuGa3